# Crystal structures (computed, machine-learned potential, ±0.7 kcal/mol per atom)

### Li2Mn4OF8
Space group P1 (No. 1), 60 atoms in the conventional cell
Cell: a = 8.048 Å, b = 9.679 Å, c = 9.910 Å, α = 68.44 °, β = 89.14 °, γ = 88.26 °
Li ×1 at 0.5231 0.7542 0.7206; neighbours 3 F at 1.82–1.94 Å, 1 O at 1.90 Å
Li ×1 at 0.0487 0.7365 0.7662; neighbours 4 F at 1.81–1.91 Å
Li ×1 at 0.9244 0.9039 0.2730; neighbours 3 F at 1.84–1.92 Å, 1 O at 1.86 Å
Li ×1 at 0.5448 0.4162 0.7802; neighbours 5 F at 1.83–2.10 Å
Li ×1 at 0.4716 0.5845 0.2309; neighbours 1 O at 1.91 Å, 4 F at 1.93–2.04 Å
Li ×1 at 0.0390 0.0777 0.7219; neighbours 4 F at 1.83–1.90 Å
Li ×1 at 0.9585 0.2421 0.2014; neighbours 5 F at 1.83–2.06 Å
Li ×1 at 0.4598 0.2317 0.2888; neighbours 4 F at 1.84–1.87 Å
Mn ×1 at 0.7688 0.8360 0.9228; neighbours 1 O at 1.98 Å, 4 F at 2.08–2.17 Å
Mn ×1 at 0.7414 0.9365 0.5345; neighbours 2 O at 2.07–2.15 Å, 3 F at 2.17–2.31 Å
Mn ×1 at 0.5169 0.9268 0.2010; neighbours 3 O at 2.04–2.24 Å, 2 F at 2.15–2.26 Å
Mn ×1 at 0.7163 0.4926 0.0312; neighbours 6 F at 2.06–2.27 Å
Mn ×1 at 0.2701 0.6997 0.4899; neighbours 1 O at 2.00 Å, 5 F at 2.07–2.36 Å
Mn ×1 at 0.6368 0.6741 0.4401; neighbours 2 O at 2.05 Å, 4 F at 2.07–2.54 Å
Mn ×1 at 0.1854 0.8278 0.0397; neighbours 1 O at 1.97 Å, 4 F at 2.09–2.18 Å
Mn ×1 at 0.9676 0.4411 0.6719; neighbours 6 F at 2.02–2.30 Å
Mn ×1 at 0.0382 0.5432 0.2955; neighbours 5 F at 2.02–2.17 Å
Mn ×1 at 0.8491 0.1713 0.9533; neighbours 6 F at 2.03–2.43 Å
Mn ×1 at 0.3733 0.3308 0.5484; neighbours 6 F at 2.04–2.26 Å
Mn ×1 at 0.7729 0.2967 0.4483; neighbours 6 F at 2.02–2.39 Å
Mn ×1 at 0.3062 0.5054 0.9896; neighbours 6 F at 2.06–2.20 Å
Mn ×1 at 0.4680 0.0254 0.8141; neighbours 2 O at 1.98–2.04 Å, 3 F at 2.07–2.52 Å
Mn ×1 at 0.1873 0.0342 0.4738; neighbours 7 F at 2.11–2.51 Å
Mn ×1 at 0.2387 0.1639 0.0335; neighbours 5 F at 2.03–2.19 Å, 1 O at 2.05 Å
O ×1 at 0.6361 0.9149 0.7419; neighbours 1 Li at 1.90 Å, 3 Mn at 1.98–2.15 Å
O ×1 at 0.7090 0.8917 0.3475; neighbours 1 Li at 1.86 Å, 3 Mn at 2.06 Å
O ×1 at 0.3507 0.9822 0.0084; neighbours 4 Mn at 1.97–2.24 Å
O ×1 at 0.4219 0.7258 0.3205; neighbours 1 Li at 1.91 Å, 3 Mn at 2.00–2.05 Å
F ×1 at 0.9831 0.9637 0.9088; neighbours 1 Li at 1.83 Å, 3 Mn at 2.12–2.43 Å
F ×1 at 0.9954 0.9299 0.6436; neighbours 2 Li at 1.86–1.90 Å, 2 Mn at 2.24–2.31 Å
F ×1 at 0.2304 0.7309 0.8836; neighbours 1 Li at 1.87 Å, 2 Mn at 2.10 Å
F ×1 at 0.3591 0.8546 0.5741; neighbours 1 Li at 1.93 Å, 2 Mn at 2.11–2.13 Å
F ×1 at 0.8996 0.6466 0.9235; neighbours 1 Li at 1.91 Å, 2 Mn at 2.08–2.11 Å
F ×1 at 0.7139 0.6963 0.6289; neighbours 1 Li at 1.94 Å, 2 Mn at 2.07–2.18 Å
F ×1 at 0.0950 0.8702 0.4044; neighbours 1 Li at 1.84 Å, 2 Mn at 2.07–2.11 Å
F ×1 at 0.5299 0.5784 0.8739; neighbours 2 Li at 1.82–2.10 Å, 2 Mn at 2.10–2.12 Å
F ×1 at 0.1077 0.6077 0.6785; neighbours 1 Li at 1.81 Å, 2 Mn at 2.02–2.18 Å
F ×1 at 0.9870 0.7622 0.1861; neighbours 1 Li at 1.92 Å, 2 Mn at 2.03–2.09 Å
F ×1 at 0.4409 0.5254 0.6097; neighbours 1 Li at 1.83 Å, 3 Mn at 2.14–2.38 Å
F ×1 at 0.7730 0.3886 0.8176; neighbours 1 Li at 1.87 Å, 2 Mn at 2.06–2.12 Å
F ×1 at 0.3892 0.3330 0.9209; neighbours 1 Li at 1.83 Å, 2 Mn at 2.03–2.11 Å
F ×1 at 0.8512 0.5284 0.4601; neighbours 4 Mn at 2.16–2.39 Å
F ×1 at 0.1627 0.4751 0.4915; neighbours 4 Mn at 2.07–2.36 Å
F ×1 at 0.6432 0.6789 0.0923; neighbours 1 Li at 1.93 Å, 2 Mn at 2.08–2.17 Å
F ×1 at 0.2400 0.5922 0.1602; neighbours 1 Li at 1.99 Å, 3 Mn at 2.04–2.20 Å
F ×1 at 0.5638 0.4363 0.4049; neighbours 1 Li at 1.93 Å, 3 Mn at 2.07–2.54 Å
F ×1 at 0.0736 0.2567 0.8466; neighbours 3 Mn at 2.11–2.19 Å
F ×1 at 0.5431 0.2422 0.7105; neighbours 2 Mn at 2.04–2.07 Å, 1 Li at 2.04 Å
F ×1 at 0.8675 0.4273 0.2375; neighbours 3 Mn at 2.02–2.27 Å, 1 Li at 2.06 Å
F ×1 at 0.6826 0.0066 0.0028; neighbours 4 Mn at 2.03–2.52 Å
F ×1 at 0.4917 0.4181 0.1518; neighbours 2 Li at 1.84–2.04 Å, 2 Mn at 2.13–2.14 Å
F ×1 at 0.9065 0.2449 0.6328; neighbours 1 Li at 1.85 Å, 2 Mn at 2.03–2.15 Å
F ×1 at 0.2610 0.1090 0.6680; neighbours 1 Li at 1.86 Å, 3 Mn at 2.16–2.38 Å
F ×1 at 0.2743 0.2559 0.3952; neighbours 1 Li at 1.87 Å, 2 Mn at 2.08–2.13 Å
F ×1 at 0.1294 0.3489 0.0846; neighbours 1 Li at 1.86 Å, 2 Mn at 2.06–2.19 Å
F ×1 at 0.6057 0.1467 0.4448; neighbours 1 Li at 1.87 Å, 2 Mn at 2.02–2.17 Å
F ×1 at 0.7616 0.2668 0.0975; neighbours 1 Li at 1.86 Å, 2 Mn at 2.06 Å
F ×1 at 0.9493 0.1487 0.3992; neighbours 1 Li at 1.83 Å, 2 Mn at 2.16–2.18 Å
F ×1 at 0.3553 0.0862 0.2456; neighbours 1 Li at 1.84 Å, 3 Mn at 2.15–2.51 Å
F ×1 at 0.0088 0.0770 0.1316; neighbours 2 Li at 1.88–1.99 Å, 2 Mn at 2.10–2.12 Å
Volume 179.4 Å³ per formula unit, formation energy -972 kcal/mol

---

### Li3Mn5OF11
Space group P1 (No. 1), 20 atoms in the conventional cell
Cell: a = 5.307 Å, b = 5.592 Å, c = 9.195 Å, α = 105.78 °, β = 90.43 °, γ = 118.19 °
Li ×1 at 0.7076 0.4128 0.5740; neighbours 6 F at 1.91–2.32 Å
Li ×1 at 0.2887 0.5664 0.4465; neighbours 6 F at 1.92–2.25 Å
Li ×1 at 0.7788 0.5558 0.9255; neighbours 5 F at 1.98–2.27 Å, 1 O at 2.07 Å
Mn ×1 at 0.1910 0.4342 0.0682; neighbours 1 O at 1.97 Å, 5 F at 2.11–2.23 Å
Mn ×1 at 0.5591 0.1026 0.1799; neighbours 1 O at 1.96 Å, 5 F at 2.07–2.30 Å
Mn ×1 at 0.0242 0.0415 0.6678; neighbours 6 F at 2.07–2.15 Å
Mn ×1 at 0.9638 0.9297 0.3209; neighbours 6 F at 2.06–2.17 Å
Mn ×1 at 0.4930 0.9523 0.8324; neighbours 1 O at 2.03 Å, 5 F at 2.10–2.28 Å
O ×1 at 0.7674 0.2597 0.0235; neighbours 3 Mn at 1.96–2.03 Å, 1 Li at 2.07 Å
F ×1 at 0.7739 0.2374 0.7098; neighbours 2 Li at 1.91–2.27 Å, 2 Mn at 2.07–2.19 Å
F ×1 at 0.2642 0.2509 0.2270; neighbours 3 Mn at 2.09–2.16 Å, 1 Li at 2.25 Å
F ×1 at 0.8306 0.2506 0.3848; neighbours 2 Li at 2.00–2.17 Å, 2 Mn at 2.07–2.17 Å
F ×1 at 0.6632 0.7487 0.1220; neighbours 3 Mn at 2.08–2.23 Å, 1 Li at 2.09 Å
F ×1 at 0.7157 0.7300 0.4674; neighbours 2 Li at 1.99–2.23 Å, 2 Mn at 2.06–2.15 Å
F ×1 at 0.2071 0.7651 0.9786; neighbours 1 Li at 1.98 Å, 3 Mn at 2.12–2.28 Å
F ×1 at 0.2813 0.2401 0.5211; neighbours 2 Li at 1.99–2.10 Å, 2 Mn at 2.08–2.17 Å
F ×1 at 0.3205 0.2651 0.8678; neighbours 3 Mn at 2.07–2.28 Å, 1 Li at 2.15 Å
F ×1 at 0.1957 0.7550 0.6278; neighbours 2 Li at 1.92–2.32 Å, 2 Mn at 2.10–2.14 Å
F ×1 at 0.2435 0.7645 0.2826; neighbours 3 Mn at 2.08–2.30 Å, 1 Li at 2.17 Å
F ×1 at 0.7307 0.7377 0.7721; neighbours 2 Li at 2.03–2.15 Å, 2 Mn at 2.10–2.15 Å
Volume 228.5 Å³ per formula unit, formation energy -1334 kcal/mol

---

### Li2Mn4O5F3
Space group Cc (No. 9), 56 atoms in the conventional cell
Cell: a = 10.648 Å, b = 5.698 Å, c = 10.804 Å, β = 109.81 °
Li ×4 at 0.9579 0.7547 0.5547; neighbours 2 F at 1.88–1.94 Å, 2 O at 1.99–2.17 Å
Li ×4 at 0.0430 0.7335 0.9383; neighbours 1 F at 1.87 Å, 3 O at 1.91–2.25 Å
Mn ×4 at 0.2436 0.2556 0.9983; neighbours 3 O at 2.06–2.13 Å, 3 F at 2.15–2.17 Å
Mn ×4 at 0.2511 0.0050 0.7506; neighbours 4 O at 1.90–1.95 Å, 2 F at 2.26 Å
Mn ×4 at 0.0043 0.2614 0.7540; neighbours 3 O at 1.82–1.95 Å, 3 F at 1.99–2.19 Å
Mn ×4 at 0.2441 0.5064 0.7586; neighbours 5 O at 1.91–2.13 Å, 1 F at 2.46 Å
O ×4 at 0.8717 0.7459 0.3418; neighbours 3 Mn at 1.95 Å, 1 Li at 2.17 Å
O ×4 at 0.1546 0.7541 0.6432; neighbours 3 Mn at 1.91–2.09 Å, 1 Li at 1.99 Å
O ×4 at 0.3465 0.2529 0.8600; neighbours 3 Mn at 1.90–2.13 Å, 1 Li at 1.98 Å
O ×4 at 0.1105 0.5239 0.3665; neighbours 3 Mn at 1.82–2.13 Å, 1 Li at 1.91 Å
O ×4 at 0.6296 0.2478 0.1592; neighbours 3 Mn at 1.94–1.96 Å, 1 Li at 2.25 Å
F ×4 at 0.1227 0.9824 0.8792; neighbours 1 Li at 1.87 Å, 3 Mn at 2.15–2.26 Å
F ×4 at 0.8748 0.5106 0.6160; neighbours 1 Li at 1.88 Å, 3 Mn at 2.16–2.27 Å
F ×4 at 0.8956 0.0215 0.6297; neighbours 1 Li at 1.94 Å, 3 Mn at 1.99–2.46 Å
Volume 154.2 Å³ per formula unit, formation energy -771 kcal/mol

---

### Li3Mn3O5F3
Space group P1 (No. 1), 14 atoms in the conventional cell
Cell: a = 5.763 Å, b = 5.792 Å, c = 5.813 Å, α = 60.15 °, β = 60.60 °, γ = 63.66 °
Li ×1 at 0.2753 0.0248 0.7092; neighbours 2 F at 1.85–2.02 Å, 2 O at 1.96 Å
Li ×1 at 0.8743 0.6233 0.8747; neighbours 2 F at 1.99–2.02 Å, 4 O at 2.05–2.08 Å
Li ×1 at 0.4804 0.2315 0.0257; neighbours 1 F at 1.84 Å, 3 O at 1.99 Å
Mn ×1 at 0.8636 0.6139 0.3884; neighbours 5 O at 1.85–1.90 Å, 1 F at 2.10 Å, 2 Mn at 2.79 Å
Mn ×1 at 0.8677 0.1304 0.3826; neighbours 3 O at 1.85–2.01 Å, 3 F at 2.04–2.13 Å, 1 Mn at 2.81 Å
Mn ×1 at 0.3802 0.6186 0.3819; neighbours 3 O at 1.85–1.97 Å, 3 F at 2.08–2.11 Å, 1 Mn at 2.79 Å
O ×1 at 0.6302 0.3851 0.6017; neighbours 3 Mn at 1.85–2.01 Å, 1 Li at 2.01 Å
O ×1 at 0.6367 0.8236 0.1644; neighbours 2 Mn at 1.85–1.89 Å, 2 Li at 1.99–2.08 Å
O ×1 at 0.6751 0.8633 0.5862; neighbours 2 Mn at 1.85–1.90 Å, 2 Li at 1.96–2.05 Å
O ×1 at 0.0722 0.3869 0.1680; neighbours 2 Mn at 1.85–1.89 Å, 2 Li at 2.00–2.07 Å
O ×1 at 0.1136 0.4241 0.5892; neighbours 2 Mn at 1.86–1.90 Å, 2 Li at 1.96–2.06 Å
F ×1 at 0.1240 0.8784 0.6119; neighbours 2 Li at 1.85–2.02 Å, 2 Mn at 2.04–2.08 Å
F ×1 at 0.6280 0.3726 0.1296; neighbours 2 Li at 1.84–1.99 Å, 2 Mn at 2.06–2.11 Å
F ×1 at 0.1286 0.8736 0.1366; neighbours 1 Li at 2.02 Å, 3 Mn at 2.09–2.13 Å
Volume 141.4 Å³ per formula unit, formation energy -756 kcal/mol

---

### Li6MnO3F3
Space group P1 (No. 1), 26 atoms in the conventional cell
Cell: a = 5.041 Å, b = 5.046 Å, c = 10.227 Å, α = 97.95 °, β = 101.76 °, γ = 100.56 °
Li ×1 at 0.0843 0.6322 0.6596; neighbours 2 F at 1.84–1.97 Å, 2 O at 1.97 Å
Li ×1 at 0.1129 0.5446 0.1330; neighbours 2 O at 1.88–2.08 Å, 3 F at 1.94–2.05 Å
Li ×1 at 0.3895 0.6944 0.9560; neighbours 2 F at 1.88–1.98 Å, 2 O at 1.88–2.02 Å
Li ×1 at 0.4017 0.7023 0.4657; neighbours 2 F at 1.90–2.17 Å, 3 O at 1.92–2.44 Å
Li ×1 at 0.6946 0.9273 0.7105; neighbours 3 F at 1.91–1.98 Å, 2 O at 1.97–2.30 Å
Li ×1 at 0.7390 0.9073 0.2191; neighbours 2 O at 1.89–1.93 Å, 3 F at 1.92–2.24 Å
Li ×1 at 0.2681 0.1006 0.7917; neighbours 3 O at 1.88–2.11 Å, 2 F at 1.90–2.25 Å
Li ×1 at 0.3070 0.0812 0.2968; neighbours 3 O at 1.95–2.36 Å, 2 F at 1.98–2.02 Å
Li ×1 at 0.5598 0.2443 0.5404; neighbours 3 O at 1.86–2.07 Å, 2 F at 2.04–2.35 Å
Li ×1 at 0.5990 0.2871 0.0420; neighbours 2 F at 1.87–1.97 Å, 2 O at 1.93–1.99 Å
Li ×1 at 0.9148 0.4375 0.8601; neighbours 2 O at 1.88–1.95 Å, 3 F at 1.90–2.21 Å
Li ×1 at 0.9237 0.3714 0.3323; neighbours 3 O at 1.85–2.00 Å, 1 F at 1.92 Å
Mn ×1 at 0.0127 0.0311 0.4998; neighbours 3 O at 1.84–1.89 Å, 3 F at 2.07–2.35 Å
Mn ×1 at 0.0167 0.0171 0.9984; neighbours 3 O at 1.85–1.89 Å, 3 F at 2.07–2.22 Å
O ×1 at 0.0595 0.7984 0.8422; neighbours 5 Li at 1.88–2.30 Å, 1 Mn at 1.89 Å
O ×1 at 0.3213 0.9420 0.6108; neighbours 1 Mn at 1.89 Å, 5 Li at 1.94–2.07 Å
O ×1 at 0.2278 0.3249 0.4557; neighbours 1 Mn at 1.84 Å, 4 Li at 1.85–2.05 Å
O ×1 at 0.2300 0.3363 0.9718; neighbours 1 Mn at 1.85 Å, 5 Li at 1.88–2.11 Å
O ×1 at 0.6820 0.0713 0.3898; neighbours 1 Mn at 1.87 Å, 5 Li at 1.93–2.44 Å
O ×1 at 0.9327 0.1964 0.1526; neighbours 1 Mn at 1.87 Å, 5 Li at 1.88–2.36 Å
F ×1 at 0.0561 0.7401 0.3088; neighbours 5 Li at 1.92–2.17 Å, 1 Mn at 2.35 Å
F ×1 at 0.3623 0.8792 0.1234; neighbours 4 Li at 1.88–2.02 Å, 1 Mn at 2.22 Å
F ×1 at 0.7734 0.7044 0.5535; neighbours 4 Li at 1.84–2.35 Å, 1 Mn at 2.07 Å
F ×1 at 0.7758 0.6590 0.0264; neighbours 5 Li at 1.97–2.24 Å, 1 Mn at 2.07 Å
F ×1 at 0.6412 0.1068 0.8772; neighbours 4 Li at 1.87–2.01 Å, 1 Mn at 2.20 Å
F ×1 at 0.9142 0.2629 0.6825; neighbours 5 Li at 1.90–2.25 Å, 1 Mn at 2.26 Å
Volume 123.1 Å³ per formula unit, formation energy -757 kcal/mol

---

### LiMn3O2F6
Space group P-1 (No. 2), 12 atoms in the conventional cell
Cell: a = 4.455 Å, b = 5.249 Å, c = 5.776 Å, α = 91.68 °, β = 90.31 °, γ = 90.22 °
Li ×1 at 0.5000 0.5000 0.5000; neighbours 6 F at 1.93–2.22 Å
Mn ×2 at 0.0101 0.9911 0.7561; neighbours 2 O at 1.87 Å, 4 F at 1.94–2.19 Å, 1 Mn at 2.82 Å
Mn ×1 at 0.0000 0.5000 0.0000; neighbours 4 F at 1.90–2.10 Å, 2 O at 1.91 Å
O ×2 at 0.8106 0.8254 0.9938; neighbours 3 Mn at 1.87–1.91 Å
F ×2 at 0.7574 0.3484 0.7618; neighbours 2 Mn at 1.90–2.19 Å, 1 Li at 2.07 Å
F ×2 at 0.7740 0.8548 0.4941; neighbours 2 Mn at 1.94–1.96 Å, 1 Li at 2.22 Å
F ×2 at 0.7458 0.3397 0.2648; neighbours 1 Li at 1.93 Å, 2 Mn at 2.05–2.10 Å
Volume 135.0 Å³ per formula unit, formation energy -715 kcal/mol

---

### LiMn6O4F8
Space group P1 (No. 1), 19 atoms in the conventional cell
Cell: a = 4.923 Å, b = 5.662 Å, c = 7.881 Å, α = 85.29 °, β = 87.26 °, γ = 88.05 °
Li ×1 at 0.5045 0.7828 0.2123; neighbours 2 F at 1.83 Å, 2 O at 1.87–1.91 Å
Mn ×1 at 0.5070 0.4760 0.9851; neighbours 2 O at 1.84–1.95 Å, 4 F at 1.98–2.19 Å
Mn ×1 at 0.5510 0.8422 0.6541; neighbours 3 O at 2.04–2.10 Å, 3 F at 2.24–2.44 Å
Mn ×1 at 0.4951 0.2003 0.3302; neighbours 2 O at 1.86–1.92 Å, 4 F at 2.01–2.18 Å
Mn ×1 at 0.9629 0.3364 0.6723; neighbours 2 O at 1.79–1.87 Å, 4 F at 2.00–2.18 Å
Mn ×1 at 0.0029 0.6864 0.3374; neighbours 4 F at 2.09–2.19 Å, 2 O at 2.15–2.23 Å
Mn ×1 at 0.9993 0.9875 0.9711; neighbours 1 O at 2.01 Å, 5 F at 2.05–2.22 Å
O ×1 at 0.8203 0.0589 0.7485; neighbours 3 Mn at 1.79–2.04 Å
O ×1 at 0.6939 0.5219 0.7772; neighbours 3 Mn at 1.84–2.10 Å
O ×1 at 0.6536 0.9067 0.3985; neighbours 3 Mn at 1.86–2.15 Å, 1 Li at 1.87 Å
O ×1 at 0.3425 0.4816 0.2153; neighbours 1 Li at 1.91 Å, 3 Mn at 1.92–2.23 Å
F ×1 at 0.7886 0.3857 0.4254; neighbours 3 Mn at 2.02–2.16 Å
F ×1 at 0.8108 0.6866 0.0931; neighbours 1 Li at 1.83 Å, 3 Mn at 2.11–2.19 Å
F ×1 at 0.6904 0.1838 0.0969; neighbours 3 Mn at 2.02–2.11 Å
F ×1 at 0.2740 0.1702 0.5516; neighbours 3 Mn at 2.01–2.38 Å
F ×1 at 0.3472 0.7953 0.9138; neighbours 3 Mn at 2.00–2.24 Å
F ×1 at 0.1557 0.6287 0.5805; neighbours 3 Mn at 2.00–2.44 Å
F ×1 at 0.2039 0.9857 0.2160; neighbours 1 Li at 1.84 Å, 3 Mn at 2.13–2.22 Å
F ×1 at 0.2103 0.2999 0.8956; neighbours 3 Mn at 1.98–2.18 Å
Volume 218.6 Å³ per formula unit, formation energy -1106 kcal/mol

---

### Li7MnO3F3
Space group P1 (No. 1), 14 atoms in the conventional cell
Cell: a = 5.332 Å, b = 5.433 Å, c = 5.785 Å, α = 63.60 °, β = 67.55 °, γ = 63.32 °
Li ×1 at 0.5410 0.8586 0.3717; neighbours 2 F at 1.86 Å, 2 O at 1.89–2.05 Å
Li ×1 at 0.1069 0.7779 0.6444; neighbours 2 F at 1.82–1.88 Å, 2 O at 1.84–2.03 Å
Li ×1 at 0.6056 0.6957 0.0136; neighbours 2 F at 2.02–2.20 Å, 3 O at 2.09–2.17 Å
Li ×1 at 0.4127 0.2517 0.9881; neighbours 3 O at 2.00–2.10 Å, 1 F at 2.06 Å
Li ×1 at 0.8842 0.2272 0.3886; neighbours 1 F at 1.82 Å, 3 O at 1.96–2.05 Å
Li ×1 at 0.2200 0.5380 0.3414; neighbours 2 F at 1.84–1.95 Å, 2 O at 1.91 Å
Li ×1 at 0.4920 0.1137 0.6164; neighbours 2 O at 1.81–1.91 Å, 2 F at 1.85 Å
Mn ×1 at 0.9558 0.0621 0.0004; neighbours 3 O at 2.02–2.08 Å, 3 F at 2.21–2.55 Å
O ×1 at 0.2331 0.9212 0.2423; neighbours 6 Li at 1.89–2.11 Å, 1 Mn at 2.08 Å
O ×1 at 0.7683 0.0367 0.7715; neighbours 5 Li at 1.81–2.09 Å, 1 Mn at 2.02 Å
O ×1 at 0.5810 0.2596 0.2389; neighbours 6 Li at 1.91–2.17 Å, 1 Mn at 2.08 Å
F ×1 at 0.4092 0.7740 0.7379; neighbours 4 Li at 1.85–2.02 Å, 1 Mn at 2.55 Å
F ×1 at 0.8927 0.5962 0.2574; neighbours 4 Li at 1.82–2.20 Å, 1 Mn at 2.40 Å
F ×1 at 0.1624 0.3949 0.7262; neighbours 4 Li at 1.82–2.06 Å, 1 Mn at 2.21 Å
Volume 130.6 Å³ per formula unit, formation energy -793 kcal/mol